Crystal structures (computed, ±5 kJ/mol per atom)

Li2CoV3O8
Space group P-1 (No. 2), 28 atoms in the conventional cell
Cell: a = 5.784 Å, b = 5.794 Å, c = 9.857 Å, α = 73.75 °, β = 74.05 °, γ = 60.21 °
Li ×2 at 0.4443 0.4293 0.6869; neighbours 4 O at 1.91–1.95 Å
Li ×2 at 0.9312 0.9463 0.1869; neighbours 4 O at 1.91–1.95 Å
V ×1 at 0.0000 0.5000 0.5000; neighbours 6 O at 1.86–1.99 Å
V ×1 at 0.5000 0.0000 0.5000; neighbours 6 O at 1.90–1.95 Å
V ×1 at 0.5000 0.5000 0.0000; neighbours 6 O at 1.90–1.95 Å
V ×1 at 0.5000 0.0000 0.0000; neighbours 6 O at 1.95–2.03 Å
V ×1 at 0.0000 0.5000 0.0000; neighbours 6 O at 1.87–1.99 Å
V ×1 at 0.0000 0.0000 0.5000; neighbours 6 O at 1.95–2.03 Å
Co ×2 at 0.7577 0.7357 0.7500; neighbours 6 O at 1.91–1.95 Å
O ×2 at 0.1452 0.1248 0.6083; neighbours 3 V at 1.90–1.99 Å, 1 Li at 1.91 Å
O ×2 at 0.6265 0.6269 0.1084; neighbours 3 V at 1.90–1.99 Å, 1 Li at 1.91 Å
O ×2 at 0.0994 0.6251 0.6183; neighbours 2 V at 1.86–2.03 Å, 1 Li at 1.95 Å, 1 Co at 1.95 Å
O ×2 at 0.5813 0.1514 0.1241; neighbours 1 Co at 1.91 Å, 1 Li at 1.94 Å, 2 V at 1.95 Å
O ×2 at 0.6519 0.0790 0.6246; neighbours 1 Co at 1.92 Å, 2 V at 1.95 Å, 1 Li at 1.95 Å
O ×2 at 0.1446 0.6038 0.1189; neighbours 1 Co at 1.93 Å, 1 Li at 1.94 Å, 2 V at 1.95–1.97 Å
O ×2 at 0.6401 0.6424 0.6183; neighbours 1 Co at 1.92 Å, 1 Li at 1.94 Å, 2 V at 1.95–1.97 Å
O ×2 at 0.1260 0.1630 0.1183; neighbours 2 V at 1.87–2.03 Å, 1 Co at 1.94 Å, 1 Li at 1.95 Å
Volume 135.8 Å³ per formula unit, formation energy −3092 kJ/mol

KVCPO7
Space group P-1 (No. 2), 22 atoms in the conventional cell
Cell: a = 4.976 Å, b = 6.003 Å, c = 9.331 Å, α = 87.10 °, β = 80.20 °, γ = 86.55 °
K ×2 at 0.6065 0.2695 0.8255; neighbours 10 O at 2.75–3.29 Å
V ×2 at 0.2301 0.7491 0.6662; neighbours 6 O at 1.86–2.00 Å, 1 C at 2.35 Å
P ×2 at 0.1917 0.2600 0.5560; neighbours 4 O at 1.51–1.55 Å
C ×2 at 0.0290 0.7673 0.9129; neighbours 3 O at 1.22–1.34 Å, 1 V at 2.35 Å
O ×2 at 0.0732 0.2373 0.9587; neighbours 1 C at 1.22 Å, 2 K at 2.75–2.81 Å
O ×2 at 0.2939 0.7225 0.8633; neighbours 1 C at 1.34 Å, 1 V at 1.92 Å, 2 K at 3.03–3.06 Å
O ×2 at 0.8990 0.8130 0.8020; neighbours 1 C at 1.32 Å, 1 V at 1.93 Å, 1 K at 3.02 Å
O ×2 at 0.2959 0.0520 0.6385; neighbours 1 P at 1.54 Å, 1 V at 1.86 Å, 1 K at 2.92 Å
O ×2 at 0.8295 0.5549 0.3324; neighbours 1 P at 1.55 Å, 1 V at 1.87 Å, 2 K at 2.94–3.15 Å
O ×2 at 0.6088 0.6833 0.5798; neighbours 1 P at 1.51 Å, 1 V at 1.94 Å, 1 K at 3.29 Å
O ×2 at 0.9076 0.2292 0.5239; neighbours 1 P at 1.52 Å, 1 V at 2.00 Å, 1 K at 2.97 Å
Volume 137.0 Å³ per formula unit, formation energy −2375 kJ/mol

TiMn2P12
Space group C2/c (No. 15), 60 atoms in the conventional cell
Cell: a = 15.999 Å, b = 5.776 Å, c = 10.600 Å, β = 115.20 °
Ti ×4 at 0.0000 0.6982 0.2500; neighbours 8 P at 2.56–2.72 Å
Mn ×8 at 0.8180 0.8093 0.4530; neighbours 6 P at 2.20–2.32 Å, 1 Mn at 2.84 Å
P ×8 at 0.7731 0.8216 0.9246; neighbours 3 P at 2.19–2.22 Å, 1 Mn at 2.23 Å
P ×8 at 0.9378 0.6494 0.8335; neighbours 3 P at 2.20–2.28 Å, 1 Ti at 2.56 Å
P ×8 at 0.6559 0.3245 0.2439; neighbours 2 P at 2.20 Å, 1 Mn at 2.30 Å, 1 Ti at 2.63 Å
P ×8 at 0.9671 0.0496 0.0719; neighbours 2 P at 2.25–2.26 Å, 1 Mn at 2.32 Å, 1 Ti at 2.67 Å
P ×8 at 0.8818 0.4484 0.4912; neighbours 2 P at 2.22–2.28 Å, 1 Mn at 2.28 Å, 1 Ti at 2.72 Å
P ×8 at 0.8224 0.1733 0.1646; neighbours 2 P at 2.20 Å, 2 Mn at 2.20–2.22 Å
Volume 221.6 Å³ per formula unit, formation energy −636 kJ/mol

FeAsSe
Space group P2_1/c (No. 14), 12 atoms in the conventional cell
Cell: a = 5.893 Å, b = 5.834 Å, c = 5.934 Å, β = 112.80 °
Fe ×4 at 0.7754 0.0004 0.2918; neighbours 3 Se at 2.32–2.33 Å, 3 As at 2.38–2.41 Å
As ×4 at 0.6432 0.3637 0.3770; neighbours 3 Fe at 2.38–2.41 Å, 1 Se at 2.50 Å
Se ×4 at 0.8433 0.6315 0.1807; neighbours 3 Fe at 2.32–2.33 Å, 1 As at 2.50 Å
Volume 47.0 Å³ per formula unit, formation energy −107 kJ/mol

BaSmEuFeO6
Space group F-43m (No. 216), 40 atoms in the conventional cell
Cell: a = 8.154 Å
Ba ×4 at 0.0000 0.0000 0.5000; neighbours 12 O at 2.89 Å
Sm ×4 at 0.7500 0.7500 0.2500; neighbours 6 O at 2.22 Å
Eu ×4 at 0.0000 0.0000 0.0000; neighbours 12 O at 2.89 Å
Fe ×4 at 0.7500 0.7500 0.7500; neighbours 6 O at 1.86 Å
O ×24 at 0.9783 0.2500 0.2500; neighbours 1 Fe at 1.86 Å, 1 Sm at 2.22 Å, 2 Eu at 2.89 Å, 2 Ba at 2.89 Å
Volume 135.5 Å³ per formula unit, formation energy −2579 kJ/mol

CrO3
Space group P1 (No. 1), 24 atoms in the conventional cell
Cell: a = 6.362 Å, b = 6.893 Å, c = 8.904 Å, α = 86.32 °, β = 82.60 °, γ = 74.79 °
Cr ×1 at 0.1042 0.5373 0.4912; neighbours 6 O at 1.55–2.42 Å
Cr ×1 at 0.3287 0.6894 0.0018; neighbours 4 O at 1.57–1.75 Å
Cr ×1 at 0.7609 0.8032 0.0934; neighbours 5 O at 1.58–1.95 Å
Cr ×1 at 0.0634 0.0672 0.4580; neighbours 5 O at 1.56–1.93 Å
Cr ×1 at 0.6505 0.4116 0.5708; neighbours 4 O at 1.58–1.70 Å
Cr ×1 at 0.0805 0.4108 0.9275; neighbours 4 O at 1.57–1.79 Å
O ×1 at 0.8701 0.5263 0.0581; neighbours 2 Cr at 1.71–1.88 Å
O ×1 at 0.1329 0.2770 0.5225; neighbours 2 Cr at 1.76 Å
O ×1 at 0.7958 0.5850 0.5214; neighbours 2 Cr at 1.70–1.89 Å
O ×1 at 0.3232 0.4373 0.9956; neighbours 2 Cr at 1.75–1.79 Å
O ×1 at 0.0674 0.8075 0.0448; neighbours 2 Cr at 1.65–1.95 Å
O ×1 at 0.7647 0.2058 0.4666; neighbours 2 Cr at 1.69–1.88 Å
O ×1 at 0.0598 0.5241 0.7653; neighbours 2 Cr at 1.60–2.42 Å
O ×1 at 0.3938 0.5113 0.5370; neighbours 2 Cr at 1.66–1.90 Å
O ×1 at 0.1556 0.0390 0.2875; neighbours 1 Cr at 1.56 Å
O ×1 at 0.6767 0.9776 0.9751; neighbours 1 Cr at 1.58 Å
O ×1 at 0.4175 0.7619 0.8412; neighbours 1 Cr at 1.57 Å
O ×1 at 0.1407 0.5682 0.3163; neighbours 1 Cr at 1.55 Å
O ×1 at 0.0922 0.1815 0.9158; neighbours 1 Cr at 1.57 Å
O ×1 at 0.6649 0.3496 0.7442; neighbours 1 Cr at 1.58 Å
O ×1 at 0.2117 0.8905 0.5873; neighbours 1 O at 1.45 Å, 1 Cr at 1.79 Å
O ×1 at 0.7340 0.8928 0.2554; neighbours 1 Cr at 1.58 Å
O ×1 at 0.4868 0.7232 0.1283; neighbours 2 Cr at 1.67–1.95 Å
O ×1 at 0.0239 0.8218 0.5606; neighbours 1 O at 1.45 Å, 2 Cr at 1.93–2.01 Å
Volume 62.2 Å³ per formula unit, formation energy −547 kJ/mol